Crystal structures (calculated, from a machine-learned potential, ±0.05 eV per atom)

### GdNi3
Space group R-3m (No. 166), 36 atoms in the conventional cell
Cell: a = 4.967 Å, c = 24.376 Å
Gd ×3 at 0.0000 0.0000 0.0000; neighbours 18 Ni at 2.87–3.18 Å, 2 Gd at 3.39 Å
Gd ×6 at 0.0000 0.0000 0.8611; neighbours 12 Ni at 2.85–3.10 Å, 4 Gd at 3.17–3.39 Å
Ni ×3 at 0.6667 0.3333 0.8333; neighbours 6 Ni at 2.52 Å, 6 Gd at 2.95 Å
Ni ×6 at 0.0000 0.0000 0.6670; neighbours 9 Ni at 2.45–2.87 Å, 3 Gd at 2.87 Å
Ni ×18 at 0.0003 0.5002 0.9183; neighbours 7 Ni at 2.45–2.52 Å, 5 Gd at 2.85–3.18 Å
Volume 57.9 Å³ per formula unit, formation energy -1.50 eV per formula unit
Same arrangement of atoms: PuCo3, TmCo3, NdIr3, NdCo3

---

### WFe2P12
Space group Pbcn (No. 60), 60 atoms in the conventional cell
Cell: a = 13.693 Å, b = 5.664 Å, c = 11.048 Å
Fe ×8 at 0.3498 0.8954 0.9581; neighbours 6 P at 2.16–2.25 Å
P ×8 at 0.1687 0.0162 0.6944; neighbours 3 P at 2.22–2.24 Å, 1 W at 2.48 Å
P ×8 at 0.3097 0.8786 0.7696; neighbours 1 Fe at 2.16 Å, 3 P at 2.23 Å
P ×8 at 0.4921 0.7456 0.8976; neighbours 1 Fe at 2.23 Å, 2 P at 2.26 Å, 1 W at 2.56 Å
P ×8 at 0.0874 0.5618 0.6450; neighbours 2 P at 2.23–2.27 Å, 1 Fe at 2.25 Å, 1 W at 2.53 Å
P ×8 at 0.0914 0.7651 0.9386; neighbours 2 P at 2.24–2.26 Å, 1 Fe at 2.25 Å, 1 W at 2.55 Å
P ×8 at 0.2979 0.5306 0.9990; neighbours 2 Fe at 2.21–2.23 Å, 2 P at 2.22 Å
W ×4 at 0.0000 0.8987 0.7500; neighbours 8 P at 2.48–2.56 Å
Volume 214.2 Å³ per formula unit, formation energy -5.80 eV per formula unit

---

### Na2BaMgP2O8
Space group P-3 (No. 147), 14 atoms in the conventional cell
Cell: a = 5.273 Å, c = 6.941 Å
Ba ×1 at 0.0000 0.0000 0.5000; neighbours 12 O at 2.77–3.05 Å
Na ×2 at 0.6667 0.3333 0.1793; neighbours 10 O at 2.37–2.90 Å
Mg ×1 at 0.0000 0.0000 0.0000; neighbours 6 O at 2.06 Å
P ×2 at 0.3333 0.6667 0.2568; neighbours 4 O at 1.52–1.54 Å
O ×6 at 0.6439 0.7715 0.1787; neighbours 1 P at 1.54 Å, 1 Mg at 2.06 Å, 3 Na at 2.37–2.90 Å, 1 Ba at 2.77 Å
O ×2 at 0.3333 0.6667 0.4759; neighbours 1 P at 1.52 Å, 1 Na at 2.39 Å, 3 Ba at 3.05 Å
Volume 167.1 Å³ per formula unit, formation energy -41.15 eV per formula unit
Same arrangement of atoms: BaCa2MgSi2O8

---

Crystal structures (±5 kJ/mol per atom)

Na5Ga4P5SO24
Space group P1 (No. 1), 117 atoms in the conventional cell
Cell: a = 8.541 Å, b = 8.551 Å, c = 21.346 Å, α = 90.07 °, β = 90.10 °, γ = 119.93 °
Na: neighbours 6 to 8 O at 2.27–2.99 Å
Ga: neighbours 6 O at 1.86–2.18 Å
P: neighbours 4 O at 1.51–1.56 Å
S: neighbours 4 O at 1.45–1.48 Å
O: neighbours 0 to 1 S at 1.45–1.48 Å, 1 Ga at 1.86–2.18 Å, 0 to 1 P at 1.51–1.56 Å, 0 to 3 Na at 2.27–2.99 Å
Volume 450.4 Å³ per formula unit, formation energy -9031 kJ/mol

Sr2FeOsO6
Space group Fm-3m (No. 225), 40 atoms in the conventional cell
Cell: a = 7.841 Å
Sr ×8 at 0.2500 0.7500 0.2500; neighbours 12 O at 2.77 Å
Fe ×4 at 0.0000 0.5000 0.5000; neighbours 6 O at 1.98 Å
Os ×4 at 0.0000 0.0000 0.5000; neighbours 6 O at 1.94 Å
O ×24 at 0.5000 0.5000 0.7475; neighbours 1 Os at 1.94 Å, 1 Fe at 1.98 Å, 4 Sr at 2.77 Å
Volume 120.5 Å³ per formula unit, formation energy -2151 kJ/mol

K2Zn4P4O21
Space group P-1 (No. 2), 62 atoms in the conventional cell
Cell: a = 8.758 Å, b = 9.420 Å, c = 13.426 Å, α = 95.83 °, β = 97.86 °, γ = 117.38 °
K ×2 at 0.3200 0.0585 0.6675; neighbours 10 O at 2.64–3.28 Å
K ×2 at 0.2873 0.3592 0.0821; neighbours 7 O at 2.63–3.07 Å
Zn ×2 at 0.5858 0.4208 0.5424; neighbours 4 O at 1.86–2.25 Å
Zn ×2 at 0.9968 0.2434 0.2524; neighbours 4 O at 1.91–1.96 Å
Zn ×2 at 0.7611 0.0470 0.9721; neighbours 4 O at 1.92–1.99 Å
Zn ×2 at 0.9908 0.1528 0.6531; neighbours 4 O at 1.91–1.97 Å
P ×2 at 0.1846 0.2042 0.4618; neighbours 4 O at 1.52–1.60 Å
P ×2 at 0.6395 0.2055 0.1444; neighbours 4 O at 1.50–1.57 Å
P ×2 at 0.0633 0.0647 0.8687; neighbours 4 O at 1.52–1.55 Å
P ×2 at 0.7886 0.3612 0.7152; neighbours 4 O at 1.48–1.69 Å
O ×2 at 0.3642 0.3540 0.4498; neighbours 1 P at 1.60 Å, 2 Zn at 1.94 Å
O ×2 at 0.1787 0.2338 0.5744; neighbours 1 P at 1.52 Å, 1 Zn at 1.97 Å, 1 K at 2.77 Å
O ×2 at 0.1981 0.0505 0.4332; neighbours 1 P at 1.52 Å, 1 Zn at 1.96 Å, 1 K at 3.16 Å
O ×2 at 0.0362 0.2114 0.3931; neighbours 1 P at 1.52 Å, 1 Zn at 1.95 Å, 1 K at 2.91 Å
O ×2 at 0.6029 0.3537 0.1612; neighbours 1 P at 1.57 Å, 1 K at 2.85 Å
O ×2 at 0.7575 0.2038 0.2384; neighbours 1 P at 1.52 Å, 1 Zn at 1.93 Å, 1 K at 2.74 Å
O ×2 at 0.7098 0.1995 0.0491; neighbours 1 P at 1.50 Å, 1 Zn at 1.94 Å
O ×2 at 0.4482 0.0802 0.1408; neighbours 1 P at 1.53 Å, 1 Zn at 1.99 Å
O ×2 at 0.1164 0.1239 0.7700; neighbours 1 P at 1.54 Å, 1 Zn at 1.91 Å, 1 K at 2.64 Å
O ×2 at 0.9649 0.1451 0.9133; neighbours 1 P at 1.52 Å, 1 Zn at 1.92 Å, 1 K at 3.04 Å
O ×2 at 0.2325 0.1089 0.9454; neighbours 1 P at 1.54 Å, 1 Zn at 1.94 Å, 1 K at 2.65 Å
O ×2 at 0.9460 0.8772 0.8442; neighbours 1 P at 1.55 Å, 1 Zn at 1.91 Å, 1 K at 2.63 Å
O ×2 at 0.8515 0.5336 0.7642; neighbours 1 P at 1.49 Å, 1 Zn at 1.96 Å, 1 K at 2.86 Å
O ×2 at 0.6214 0.2961 0.6323; neighbours 1 P at 1.53 Å, 1 Zn at 1.86 Å, 1 K at 2.71 Å
O ×2 at 0.7132 0.2487 0.8048; neighbours 1 O at 1.33 Å, 1 P at 1.69 Å, 1 K at 3.22 Å
O ×2 at 0.9200 0.3175 0.6839; neighbours 1 P at 1.48 Å, 1 Zn at 1.95 Å
O ×2 at 0.7828 0.3137 0.4332; neighbours 2 O at 1.26–1.28 Å, 1 K at 3.28 Å
O ×2 at 0.8131 0.4572 0.4685; neighbours 1 O at 1.28 Å, 1 Zn at 2.25 Å
O ×2 at 0.3698 0.7979 0.5699; neighbours 1 O at 1.26 Å, 1 K at 2.90 Å
O ×2 at 0.0450 0.4710 0.9884; neighbours 1 O at 1.20 Å, 1 K at 2.96 Å
O ×2 at 0.5964 0.2808 0.8416; neighbours 1 O at 1.33 Å, 2 K at 2.92–3.07 Å
Volume 478.6 Å³ per formula unit, formation energy -5250 kJ/mol

Co3U2O8
Space group Pnnm (No. 58), 26 atoms in the conventional cell
Cell: a = 5.118 Å, b = 10.238 Å, c = 6.092 Å
O ×4 at 0.1817 0.9014 0.5000; neighbours 3 Co at 1.92–2.10 Å, 1 U at 2.08 Å
O ×4 at 0.2972 0.4133 0.5000; neighbours 1 U at 1.98 Å, 2 Co at 2.00 Å
O ×8 at 0.7946 0.3505 0.7688; neighbours 2 Co at 2.16–2.33 Å, 2 U at 2.23–2.28 Å
Co ×2 at 0.0000 0.5000 0.0000; neighbours 6 O at 1.92–2.33 Å
Co ×4 at 0.0000 0.0000 0.7606; neighbours 6 O at 2.00–2.16 Å
U ×4 at 0.9601 0.7310 0.5000; neighbours 6 O at 1.98–2.28 Å
Volume 159.6 Å³ per formula unit, formation energy -3067 kJ/mol

BaCaCeTiO6
Space group F-43m (No. 216), 40 atoms in the conventional cell
Cell: a = 8.284 Å
Ba ×4 at 0.2500 0.7500 0.7500; neighbours 12 O at 2.93 Å
Ca ×4 at 0.2500 0.7500 0.2500; neighbours 12 O at 2.93 Å
Ce ×4 at 0.0000 0.5000 0.5000; neighbours 6 O at 2.19 Å
Ti ×4 at 0.0000 0.0000 0.5000; neighbours 6 O at 1.95 Å
O ×24 at 0.2646 0.5000 0.5000; neighbours 1 Ti at 1.95 Å, 1 Ce at 2.19 Å, 2 Ba at 2.93 Å, 2 Ca at 2.93 Å
Volume 142.1 Å³ per formula unit, formation energy -3228 kJ/mol

Co2Pb4H2BP4ClO18
Space group R-3c (No. 167), 576 atoms in the conventional cell
Cell: a = 9.662 Å, c = 90.477 Å
Co ×36 at 0.0743 0.4132 0.1133
B ×18 at 0.6667 0.8558 0.0833
P ×36 at 0.9236 0.2830 0.1465
P ×36 at 0.7257 0.0404 0.1082
H ×36 at 0.1409 0.5134 0.0865
Pb ×36 at 0.0736 0.4164 0.1877
Pb ×12 at 0.6667 0.3333 0.2077
Pb ×12 at 0.6667 0.3333 0.1663
Pb ×12 at 0.6667 0.3333 0.1207
Cl ×12 at 0.3333 0.6667 0.1208
Cl ×6 at 0.3333 0.6667 0.1667
O ×36 at 0.0190 0.4191 0.1353
O ×36 at 0.9690 0.4259 0.2139
O ×36 at 0.9235 0.1368 0.1908
O ×36 at 0.8302 0.5124 0.1873
O ×36 at 0.7657 0.9921 0.0930
O ×36 at 0.1593 0.4406 0.0924
O ×36 at 0.9474 0.3617 0.1617
O ×36 at 0.8733 0.1937 0.1126
O ×36 at 0.9386 0.5182 0.1075
Volume 406.4 Å³ per formula unit, formation energy -6258 kJ/mol